## KAgCO3 polymorphs (computed, ±7 meV/atom)

a) Cmce, 86.2 Å³ per formula unit, energy above the lowest 14 meV/atom; a = 20.653 Å, b = 5.778 Å, c = 5.780 Å
   K (0.319, 0.000, 0.500): 9 O at 2.64–2.90 Å
   Ag (0.000, 0.168, 0.667): 2 O at 2.07 Å
   C (0.370, 0.000, 0.000): 3 O at 1.27–1.30 Å
   O (0.191, 0.000, 0.500): 1 C at 1.27 Å, 5 K at 2.64–2.90 Å
   O (0.400, 0.860, 0.139): 1 C at 1.30 Å, 1 Ag at 2.07 Å, 2 K at 2.80 Å
b) Ibca, 82.8 Å³ per formula unit, energy above the lowest 45 meV/atom; a = 5.742 Å, b = 5.812 Å, c = 19.854 Å
   K (0.000, 0.250, 0.821): 9 O at 2.64–2.95 Å
   Ag (0.250, 0.636, 0.500): 4 O at 2.33–2.44 Å
   C (0.500, 0.750, 0.624): 3 O at 1.27–1.30 Å
   O (0.500, 0.750, 0.688): 1 C at 1.27 Å, 5 K at 2.64–2.91 Å
   O (0.347, 0.871, 0.591): 1 C at 1.30 Å, 2 Ag at 2.33–2.44 Å, 2 K at 2.74–2.95 Å
c) Ibca, 84.7 Å³ per formula unit, energy above the lowest 0 meV/atom; a = 5.677 Å, b = 5.865 Å, c = 20.341 Å
   K (0.000, 0.750, 0.681): 9 O at 2.64–2.94 Å
   Ag (0.250, 0.866, 0.500): 2 O at 2.07 Å
   C (0.500, 0.250, 0.873): 3 O at 1.27–1.29 Å
   O (0.500, 0.250, 0.810): 1 C at 1.27 Å, 5 K at 2.64–2.94 Å
   O (0.640, 0.388, 0.903): 1 C at 1.29 Å, 1 Ag at 2.07 Å, 2 K at 2.78–2.84 Å

* * *

## KAgO2 polymorphs

a) Cmcm, 72.7 Å³ per formula unit, energy above the lowest 11 meV/atom
   K: 6 O at 2.64–2.77 Å
   Ag: 4 O at 1.99 Å
   O: 2 Ag at 1.99 Å, 3 K at 2.64–2.77 Å
b) C2/c, 76.7 Å³ per formula unit, energy above the lowest 33 meV/atom
   K: 6 O at 2.68–2.90 Å
   Ag: 4 O at 2.00 Å
   O: 2 Ag at 2.00 Å, 3 K at 2.68–2.90 Å
c) Pmmm, 61.4 Å³ per formula unit, energy above the lowest 0 meV/atom
   K: 8 O at 2.80 Å
   Ag: 4 O at 2.00 Å
   O: 2 Ag at 2.00 Å, 4 K at 2.80 Å

* * *

## KAgO polymorphs (±1.9 kJ/mol)

a) I4/mmm, 65.2 Å³ per formula unit, relative energy 0.0 kJ/mol
   K: 4 O at 2.67–2.71 Å
   Ag: 2 O at 2.05 Å
   O: 2 Ag at 2.05 Å, 4 K at 2.67–2.71 Å

b) P4/mmm, 61.3 Å³ per formula unit, relative energy 31.4 kJ/mol
   K: 4 O at 2.76 Å
   Ag: 2 O at 2.01 Å
   O: 2 Ag at 2.01 Å, 4 K at 2.76 Å

* * *

## K2AgF4 polymorphs (±5 kJ/mol)

A) P2_1/c, 124.8 Å³ per formula unit, relative energy 13.9 kJ/mol
   K: 6 F at 2.56–2.81 Å
   Ag: 6 F at 2.07–2.50 Å
   F: 2 Ag at 2.07–2.50 Å, 3 K at 2.61–2.81 Å
   F: 1 Ag at 2.08 Å, 3 K at 2.56–2.70 Å
B) P2_1/c, 118.5 Å³ per formula unit, relative energy 0.0 kJ/mol
   K: 7 F at 2.59–2.85 Å
   Ag: 4 F at 2.07–2.10 Å
   F: 1 Ag at 2.10 Å, 3 K at 2.64–2.85 Å
   F: 1 Ag at 2.07 Å, 4 K at 2.59–2.66 Å

* * *

## KAgF3 polymorphs (±3 kJ/mol)

a) Pnma, 79.4 Å³ per formula unit, energy above the lowest 0.0 kJ/mol; a = 6.465 Å, b = 8.161 Å, c = 6.022 Å
   K (0.065, 0.250, 0.012): 8 F at 2.63–2.88 Å
   Ag (0.000, 0.000, 0.500): 6 F at 2.04–2.52 Å
   F (0.475, 0.250, 0.916): 2 Ag at 2.11 Å, 2 K at 2.64–2.71 Å
   F (0.325, 0.459, 0.276): 2 Ag at 2.04–2.52 Å, 3 K at 2.63–2.88 Å
b) Pm-3m, 78.4 Å³ per formula unit, energy above the lowest 20.3 kJ/mol; a = 4.279 Å
   K (0.000, 0.000, 0.000): 12 F at 3.03 Å
   Ag (0.500, 0.500, 0.500): 6 F at 2.14 Å
   F (0.500, 0.500, 0.000): 2 Ag at 2.14 Å, 4 K at 3.03 Å

* * *

## Crystal structures (±0.05 eV per atom)

K2AgP
Space group Cmcm (No. 63), 16 atoms in the conventional cell
Cell: a = 9.715 Å, b = 7.656 Å, c = 5.898 Å
K ×8 at 0.1707 0.6395 0.2500; neighbours 9 K at 3.32–4.93 Å, 4 P at 3.32–3.48 Å, 4 Ag at 3.54–3.68 Å
Ag ×4 at 0.5000 0.5000 0.0000; neighbours 2 P at 2.45 Å, 2 Ag at 2.95 Å, 8 K at 3.54–3.68 Å
P ×4 at 0.5000 0.7553 0.2500; neighbours 2 Ag at 2.45 Å, 8 K at 3.32–3.48 Å
Volume 109.7 Å³ per formula unit, formation energy -1.54 eV per formula unit

KAg2PS4
Space group I-42m (No. 121), 16 atoms in the conventional cell
Cell: a = 6.617 Å, c = 8.082 Å
K ×2 at 0.5000 0.5000 0.5000; neighbours 8 S at 3.19–3.37 Å
Ag ×4 at 0.5000 0.0000 0.7500; neighbours 4 S at 2.58 Å
P ×2 at 0.0000 0.0000 0.5000; neighbours 4 S at 2.04 Å
S ×8 at 0.3183 0.6817 0.1406; neighbours 1 P at 2.04 Å, 2 Ag at 2.58 Å, 2 K at 3.19–3.37 Å
Volume 176.9 Å³ per formula unit, formation energy -4.79 eV per formula unit

* * *

## La2AgSb3 polymorphs (±4 kJ/mol)

A) P2/m, 178.8 Å³ per formula unit, energy above the lowest 0.0 kJ/mol; a = 4.262 Å, b = 4.317 Å, c = 9.779 Å, β = 96.4 °
   La (0.425, 0.000, 0.700): 8 Sb at 3.24–3.95 Å, 2 Ag at 3.61 Å, 6 La at 4.04–5.03 Å
   Ag (0.000, 0.000, 0.000): 4 Sb at 2.78 Å, 4 La at 3.61 Å
   Sb (0.042, 0.500, 0.181): 2 Ag at 2.78 Å, 1 Sb at 3.14 Å, 4 La at 3.24–3.25 Å
   Sb (0.000, 0.500, 0.500): 2 Sb at 3.14 Å, 8 La at 3.31–3.95 Å
B) P4/mmm, 182.9 Å³ per formula unit, energy above the lowest 645.7 kJ/mol; a = 3.149 Å, c = 18.446 Å
   La (0.000, 0.000, 0.164): 5 Ag at 3.02–4.36 Å, 8 La at 3.15–4.45 Å, 1 Sb at 3.18 Å
   Ag (0.000, 0.000, 0.000): 10 La at 3.02–4.36 Å, 4 Ag at 3.15 Å
   Sb (0.000, 0.000, 0.500): 6 Sb at 3.02–3.15 Å
   Sb (0.000, 0.000, 0.664): 5 Sb at 3.02–3.15 Å, 1 La at 3.18 Å